Crystal structure (computed, from a machine-learned potential, ±0.03 eV/atom)

Li6Co3Ni5O16
Space group Cm (No. 8), 60 atoms in the conventional cell
Cell: a = 9.692 Å, b = 5.558 Å, c = 9.115 Å, β = 91.53 °
Li ×2 at 0.1676 0.0000 0.4509; neighbours 6 O at 1.94–2.12 Å
Li ×4 at 0.4205 0.2502 0.4466; neighbours 6 O at 1.95–2.22 Å
Li ×4 at 0.0830 0.7511 0.9512; neighbours 6 O at 1.90–2.15 Å
Li ×2 at 0.3323 0.5000 0.9464; neighbours 6 O at 1.93–2.20 Å
Co ×2 at 0.1692 0.0000 0.7143; neighbours 6 O at 1.87–1.93 Å
Co ×4 at 0.0855 0.7465 0.2143; neighbours 6 O at 1.87–1.93 Å
Ni ×2 at 0.3315 0.0000 0.9863; neighbours 6 O at 1.90–1.97 Å
Ni ×4 at 0.4157 0.2477 0.7131; neighbours 6 O at 1.85–2.05 Å
Ni ×2 at 0.1697 0.5000 0.4830; neighbours 6 O at 1.89–1.93 Å
Ni ×2 at 0.3332 0.5000 0.2125; neighbours 6 O at 1.84–1.99 Å
O ×2 at 0.1587 0.0000 0.0949; neighbours 2 Co at 1.93 Å, 1 Ni at 1.97 Å, 2 Li at 2.03 Å
O ×4 at 0.2515 0.2222 0.8495; neighbours 1 Co at 1.90 Å, 2 Li at 1.90–1.93 Å, 2 Ni at 1.91–2.05 Å
O ×2 at 0.3318 0.0000 0.6092; neighbours 2 Ni at 1.85 Å, 1 Co at 1.87 Å, 3 Li at 2.12–2.22 Å
O ×4 at 0.4213 0.2578 0.0898; neighbours 2 Ni at 1.91–1.96 Å, 1 Co at 1.93 Å, 2 Li at 2.04 Å
O ×2 at 0.4784 0.0000 0.8516; neighbours 3 Ni at 1.90–1.95 Å, 2 Li at 1.94 Å
O ×4 at 0.0851 0.7577 0.5886; neighbours 2 Ni at 1.92–2.02 Å, 1 Co at 1.93 Å, 2 Li at 2.02 Å
O ×2 at 0.0190 0.5000 0.3403; neighbours 2 Co at 1.91 Å, 1 Ni at 1.93 Å, 2 Li at 1.96 Å
O ×4 at 0.2407 0.7266 0.3466; neighbours 1 Co at 1.91 Å, 2 Ni at 1.91–1.99 Å, 2 Li at 1.94 Å
O ×2 at 0.1678 0.5000 0.1083; neighbours 1 Ni at 1.84 Å, 2 Co at 1.87 Å, 3 Li at 2.15–2.20 Å
O ×2 at 0.3405 0.5000 0.5877; neighbours 3 Ni at 1.89–1.94 Å, 2 Li at 2.06 Å
O ×2 at 0.0008 0.0000 0.8146; neighbours 2 Ni at 1.86 Å, 1 Co at 1.89 Å, 3 Li at 2.01–2.05 Å
O ×2 at 0.0001 0.0000 0.3166; neighbours 1 Ni at 1.85 Å, 2 Co at 1.89 Å, 3 Li at 1.99 Å
Volume 245.4 Å³ per formula unit, formation energy -1.454 eV/atom